## Isostructural L2AuBi, L = Ca, Sr and Ba, Fm-3m (No. 225) (computed, from a machine-learned potential, ±0.05 eV/atom)

{"compound": "Ca2AuBi", "a (Å)": "7.528", "volume per formula unit (Å³)": "106.7", "formation energy from the elements (eV/atom)": "-0.816"}
{"compound": "Sr2AuBi", "a (Å)": "7.879", "volume per formula unit (Å³)": "122.3", "formation energy from the elements (eV/atom)": "-0.892"}
{"compound": "Ba2AuBi", "a (Å)": "8.225", "volume per formula unit (Å³)": "139.1", "formation energy from the elements (eV/atom)": "-0.957"}